## SrMg6Fe polymorphs (computed, machine-learned potential, ±1.2 kcal/mol)

A) Pm, 196.4 Å³ per formula unit, relative energy 0.0 kcal/mol; a = 5.507 Å, b = 4.930 Å, c = 7.245 Å, β = 93.3 °
   Sr (0.680, 0.000, 0.464): 2 Fe at 3.34–3.38 Å, 14 Mg at 3.36–4.14 Å
   Mg (0.685, 0.000, 1.000): 2 Fe at 2.93–3.28 Å, 8 Mg at 3.02–3.14 Å, 2 Sr at 3.36–3.88 Å
   Mg (0.178, 0.000, 0.803): 1 Fe at 2.86 Å, 8 Mg at 3.06–3.26 Å, 2 Sr at 3.58–3.80 Å
   Mg (0.893, 0.500, 0.191): 6 Mg at 2.84–3.03 Å, 2 Fe at 2.88 Å, 2 Sr at 3.41 Å
   Mg (0.368, 0.500, 0.056): 8 Mg at 2.84–3.44 Å, 2 Fe at 2.92 Å, 2 Sr at 4.14 Å
   Mg (0.232, 0.500, 0.513): 5 Mg at 2.90–3.44 Å, 2 Fe at 3.37 Å, 4 Sr at 3.52–3.92 Å
   Mg (0.800, 0.500, 0.775): 7 Mg at 3.03–3.22 Å, 2 Sr at 3.38 Å
   Fe (0.164, 0.000, 0.198): 9 Mg at 2.86–3.37 Å, 2 Sr at 3.34–3.38 Å

B) Amm2, 199.5 Å³ per formula unit, relative energy 7.4 kcal/mol; a = 4.835 Å, b = 6.266 Å, c = 13.174 Å
   Sr (0.500, 0.000, 0.708): 14 Mg at 3.28–4.17 Å, 2 Fe at 3.33 Å, 2 Sr at 4.83 Å
   Mg (0.000, 0.751, 0.557): 1 Fe at 2.80 Å, 6 Mg at 2.97–3.15 Å, 2 Sr at 3.49 Å
   Mg (0.000, 0.500, 0.808): 6 Mg at 3.28–3.33 Å, 2 Fe at 3.28 Å, 4 Sr at 4.17 Å
   Mg (0.500, 0.250, 0.927): 2 Fe at 2.94 Å, 7 Mg at 2.97–3.28 Å, 2 Sr at 3.29–4.02 Å
   Mg (0.500, 0.500, 0.634): 8 Mg at 3.06–3.33 Å, 2 Sr at 3.28 Å
   Fe (0.000, 0.000, 0.882): 8 Mg at 2.80–3.28 Å, 2 Sr at 3.33 Å


## SrMg6Ga polymorphs (±7 meV/atom)

A) Amm2, 203.4 Å³ per formula unit, relative energy 9 meV/atom; a = 4.881 Å, b = 6.129 Å, c = 13.601 Å
   Sr (0.500, 0.000, 0.201): 2 Ga at 3.28 Å, 14 Mg at 3.34–4.12 Å
   Mg (0.500, 0.741, 0.435): 1 Ga at 2.93 Å, 8 Mg at 2.95–3.44 Å, 2 Sr at 3.56–3.91 Å
   Mg (0.000, 0.251, 0.074): 2 Ga at 2.93 Å, 6 Mg at 3.06–3.36 Å, 2 Sr at 3.36 Å
   Mg (0.000, 0.000, 0.370): 8 Mg at 3.05–3.23 Å, 2 Sr at 3.34 Å
   Mg (0.000, 0.500, 0.294): 8 Mg at 3.23–3.44 Å, 4 Sr at 4.12 Å
   Ga (0.500, 0.500, 0.116): 6 Mg at 2.93 Å, 2 Sr at 3.28 Å
B) Pm, 200.9 Å³ per formula unit, relative energy 0 meV/atom; a = 6.285 Å, b = 4.772 Å, c = 6.952 Å, β = 105.5 °
   Sr (0.828, 0.500, 0.567): 11 Mg at 3.26–3.72 Å, 2 Ga at 3.27 Å, 2 Sr at 4.77 Å
   Mg (0.355, 0.500, 0.184): 2 Ga at 2.85 Å, 7 Mg at 3.08–3.32 Å, 1 Sr at 3.42 Å
   Mg (0.843, 0.500, 0.086): 7 Mg at 3.01–3.46 Å, 2 Ga at 3.18 Å, 2 Sr at 3.37–3.58 Å
   Mg (0.365, 0.500, 0.730): 8 Mg at 2.92–3.34 Å, 2 Sr at 3.26–3.40 Å
   Mg (0.151, 0.000, 0.918): 9 Mg at 3.08–3.46 Å, 1 Ga at 3.20 Å, 2 Sr at 3.62 Å
   Mg (0.636, 0.000, 0.844): 1 Ga at 2.89 Å, 7 Mg at 2.92–3.43 Å, 2 Sr at 3.48 Å
   Mg (0.210, 0.000, 0.417): 1 Ga at 3.04 Å, 6 Mg at 3.15–3.43 Å, 2 Sr at 3.72 Å
   Ga (0.612, 0.000, 0.254): 7 Mg at 2.85–3.20 Å, 2 Sr at 3.27 Å


## SrMg6Hf polymorphs

a) P4/mmm, 201.0 Å³ per formula unit, energy above the lowest 0 meV/atom; a = 6.566 Å, c = 4.661 Å
   Sr (0.500, 0.500, 0.000): 12 Mg at 3.28–3.43 Å, 2 Sr at 4.66 Å
   Hf (0.000, 0.000, 0.000): 12 Mg at 3.16–3.28 Å
   Mg (0.000, 0.500, 0.000): 2 Sr at 3.28 Å, 2 Hf at 3.28 Å, 8 Mg at 3.30 Å
   Mg (0.229, 0.229, 0.500): 6 Mg at 3.01–3.30 Å, 2 Hf at 3.16 Å, 2 Sr at 3.43 Å
b) P-6m2, 196.5 Å³ per formula unit, energy above the lowest 8 meV/atom; a = 6.624 Å, c = 5.171 Å
   Sr (0.000, 0.000, 0.000): 12 Mg at 3.28–3.31 Å, 6 Hf at 4.62 Å
   Hf (0.333, 0.667, 0.500): 12 Mg at 3.17–3.31 Å, 6 Sr at 4.62 Å
   Mg (0.493, 0.987, 0.000): 2 Hf at 3.17 Å, 8 Mg at 3.18–3.44 Å, 2 Sr at 3.31 Å
   Mg (0.823, 0.647, 0.500): 8 Mg at 3.11–3.51 Å, 2 Sr at 3.28 Å, 2 Hf at 3.31 Å
c) Cmmm, 200.9 Å³ per formula unit, energy above the lowest 0 meV/atom; a = 9.259 Å, b = 9.311 Å, c = 4.660 Å
   Sr (0.500, 0.500, 0.000): 12 Mg at 3.28–3.43 Å, 2 Sr at 4.66 Å
   Hf (0.000, 0.500, 0.000): 12 Mg at 3.15–3.28 Å
   Mg (0.750, 0.250, 0.000): 2 Hf at 3.28 Å, 2 Sr at 3.28 Å, 8 Mg at 3.29 Å
   Mg (0.500, 0.771, 0.500): 6 Mg at 3.01–3.29 Å, 2 Hf at 3.16 Å, 2 Sr at 3.43 Å
   Mg (0.771, 0.500, 0.500): 6 Mg at 3.01–3.30 Å, 2 Hf at 3.15 Å, 2 Sr at 3.42 Å


## SrMg6HfO8 polymorphs (±2 kcal/mol)

1) P4/mmm, 174.2 Å³ per formula unit, relative energy 0.0 kcal/mol; a = 4.448 Å, c = 8.804 Å
   Sr: 6 O at 2.22–2.42 Å
   Hf: 6 O at 2.22–2.31 Å
   Mg: 6 O at 1.98–2.36 Å
   O: 2 to 6 Mg at 1.98–2.36 Å, 0 to 2 Sr at 2.22–2.42 Å, 0 to 2 Hf at 2.22–2.31 Å

2) P4/mmm, 180.8 Å³ per formula unit, relative energy 25.0 kcal/mol; a = 4.516 Å, c = 8.865 Å
   Sr: 6 O at 2.26–2.36 Å
   Hf: 6 O at 2.07–2.26 Å
   Mg: 6 O at 2.19–2.26 Å
   O: 0 to 2 Hf at 2.07–2.26 Å, 4 to 6 Mg at 2.19–2.26 Å, 0 to 2 Sr at 2.26–2.36 Å